Relaxed crystal structures (calculated, from a machine-learned potential, ±0.05 eV/atom)

ScZrNi2Sn2
Space group R3m (No. 160), 18 atoms in the conventional cell
Cell: a = 4.308 Å, c = 21.255 Å
Zr ×3; neighbours 4 Ni at 2.62–2.65 Å, 6 Sn at 3.05–3.07 Å, 3 Sc at 4.28 Å, 6 Zr at 4.31 Å
Sc ×3; neighbours 4 Ni at 2.65 Å, 6 Sn at 3.03–3.07 Å, 3 Zr at 4.28 Å
Ni ×3; neighbours 3 Zr at 2.62 Å, 4 Sn at 2.63–2.65 Å, 1 Sc at 2.65 Å
Ni ×3; neighbours 4 Sn at 2.63–2.67 Å, 1 Zr at 2.65 Å, 3 Sc at 2.66 Å
Sn ×3; neighbours 4 Ni at 2.63 Å, 3 Zr at 3.07 Å, 3 Sc at 3.07 Å
Sn ×3; neighbours 4 Ni at 2.65–2.67 Å, 3 Sc at 3.03 Å, 3 Zr at 3.05 Å
Volume 113.9 Å³ per formula unit, formation energy -0.712 eV/atom

Cs2KGaF6
Space group Fm-3m (No. 225), 40 atoms in the conventional cell
Cell: a = 8.906 Å
Cs ×8; neighbours 12 F at 3.17 Å
K ×4; neighbours 6 F at 2.56 Å
Ga ×4; neighbours 6 F at 1.89 Å
F ×24; neighbours 1 Ga at 1.89 Å, 1 K at 2.56 Å, 4 Cs at 3.17 Å
Volume 176.6 Å³ per formula unit, formation energy -3.119 eV/atom

CH8F6N4Si
Space group Pccn (No. 56), 160 atoms in the conventional cell
Cell: a = 10.348 Å, b = 17.460 Å, c = 7.363 Å
Si ×8; neighbours 6 F at 1.67–1.71 Å
H ×8; neighbours 1 N at 1.02 Å
H ×8; neighbours 1 N at 1.01 Å
H ×8; neighbours 1 N at 1.01 Å
H ×8; neighbours 1 N at 1.01 Å
H ×8; neighbours 1 N at 1.02 Å
H ×8; neighbours 1 N at 1.03 Å
H ×8; neighbours 1 N at 1.04 Å
H ×8; neighbours 1 N at 1.04 Å
C ×8; neighbours 3 N at 1.31–1.37 Å
N ×8; neighbours 2 H at 1.01 Å, 1 C at 1.32 Å
N ×8; neighbours 2 H at 1.01 Å, 1 C at 1.31 Å
N ×8; neighbours 1 H at 1.02 Å, 1 C at 1.37 Å, 1 N at 1.42 Å
N ×8; neighbours 3 H at 1.03 Å, 1 N at 1.42 Å
F ×8; neighbours 1 Si at 1.68 Å
F ×8; neighbours 1 Si at 1.67 Å
F ×8; neighbours 1 Si at 1.71 Å
F ×8; neighbours 1 Si at 1.71 Å
F ×8; neighbours 1 Si at 1.67 Å
F ×8; neighbours 1 Si at 1.68 Å
Volume 166.3 Å³ per formula unit, formation energy -1.354 eV/atom

MgEr2Se4
Space group Fd-3m (No. 227), 56 atoms in the conventional cell
Cell: a = 11.518 Å
Er ×16; neighbours 6 Se at 2.82 Å
Mg ×8; neighbours 4 Se at 2.59 Å
Se ×32; neighbours 1 Mg at 2.59 Å, 3 Er at 2.82 Å
Volume 191.0 Å³ per formula unit, formation energy -1.985 eV/atom
Same arrangement of atoms: CuZr2S4, Ni2FeO4, Fe2SiS4, Co2CuS4

Eu2Pd6B
Space group P4/mmm (No. 123), 9 atoms in the conventional cell
Cell: a = 4.265 Å, c = 8.088 Å
Eu ×2; neighbours 12 Pd at 2.89–3.02 Å, 6 Eu at 3.89–4.27 Å
B ×1; neighbours 6 Pd at 2.11–2.13 Å
Pd ×2; neighbours 2 B at 2.13 Å, 4 Eu at 2.99 Å, 8 Pd at 3.00–3.02 Å
Pd ×2; neighbours 8 Pd at 2.88–3.02 Å, 4 Eu at 2.89 Å
Pd ×2; neighbours 1 B at 2.11 Å, 8 Pd at 2.88–3.00 Å, 4 Eu at 3.02 Å
Volume 147.2 Å³ per formula unit, formation energy -0.593 eV/atom
Same arrangement of atoms: Zr2Ir6B, Ce2Pd6B, Hf2Ir6B

ZnH7P2NO8
Space group P2_1/c (No. 14), 76 atoms in the conventional cell
Cell: a = 7.638 Å, b = 13.219 Å, c = 9.206 Å, β = 123.75 °
Zn ×4; neighbours 4 O at 1.92–1.96 Å
P ×4; neighbours 4 O at 1.50–1.56 Å
P ×4; neighbours 4 O at 1.50–1.58 Å
H ×4; neighbours 1 N at 1.02 Å
H ×4; neighbours 1 O at 1.00 Å
H ×4; neighbours 1 N at 1.03 Å
H ×4; neighbours 1 N at 1.02 Å
H ×4; neighbours 1 O at 1.03 Å
H ×4; neighbours 1 N at 1.03 Å
H ×4; neighbours 1 O at 0.99 Å
N ×4; neighbours 4 H at 1.02 Å
O ×4; neighbours 1 H at 1.00 Å, 1 P at 1.56 Å
O ×4; neighbours 1 P at 1.50 Å, 1 Zn at 1.93 Å
O ×4; neighbours 1 H at 1.03 Å, 1 P at 1.56 Å
O ×4; neighbours 1 P at 1.50 Å
O ×4; neighbours 1 P at 1.53 Å, 1 Zn at 1.92 Å
O ×4; neighbours 1 H at 0.99 Å, 1 P at 1.58 Å
O ×4; neighbours 1 P at 1.52 Å, 1 Zn at 1.96 Å
O ×4; neighbours 1 P at 1.54 Å, 1 Zn at 1.94 Å
Volume 193.2 Å³ per formula unit, formation energy -1.607 eV/atom

SmNiGa2
Space group Cmmm (No. 65), 16 atoms in the conventional cell
Cell: a = 4.143 Å, b = 17.394 Å, c = 4.062 Å
Sm ×4; neighbours 10 Ga at 3.13–3.29 Å, 4 Ni at 3.13 Å, 7 Sm at 4.06–4.94 Å
Ga ×4; neighbours 1 Ni at 2.36 Å, 2 Ga at 2.51 Å, 6 Sm at 3.13–3.29 Å
Ga ×2; neighbours 4 Ni at 2.40 Å, 4 Ga at 2.90 Å, 4 Sm at 3.23 Å
Ga ×2; neighbours 4 Ni at 2.44 Å, 4 Ga at 2.90 Å, 4 Sm at 3.20 Å
Ni ×4; neighbours 5 Ga at 2.36–2.44 Å, 1 Ni at 2.57 Å, 4 Sm at 3.13 Å
Volume 73.2 Å³ per formula unit, formation energy -0.716 eV/atom

Y3Mo4Fe32
Space group Cm (No. 8), 78 atoms in the conventional cell
Cell: a = 12.039 Å, b = 4.756 Å, c = 18.973 Å, β = 107.93 °
Y ×2; neighbours 18 Fe at 2.99–3.25 Å, 2 Mo at 3.08–3.15 Å
Y ×2; neighbours 19 Fe at 2.99–3.28 Å, 1 Mo at 3.11 Å
Y ×2; neighbours 19 Fe at 2.99–3.27 Å, 1 Mo at 3.18 Å
Fe ×2; neighbours 8 Fe at 2.45–2.68 Å, 2 Mo at 2.63 Å, 2 Y at 3.07 Å
Fe ×2; neighbours 10 Fe at 2.42–2.69 Å, 2 Y at 3.06 Å
Fe ×2; neighbours 10 Fe at 2.43–2.70 Å, 2 Y at 3.06 Å
Fe ×2; neighbours 8 Fe at 2.45–2.66 Å, 2 Mo at 2.64 Å, 2 Y at 3.09 Å
Fe ×2; neighbours 8 Fe at 2.43–2.67 Å, 2 Mo at 2.66 Å, 2 Y at 3.10 Å
Fe ×2; neighbours 8 Fe at 2.43–2.68 Å, 2 Mo at 2.65 Å, 2 Y at 3.09 Å
Fe ×2; neighbours 8 Fe at 2.47–2.68 Å, 2 Mo at 2.71–2.73 Å, 2 Y at 2.99 Å
Fe ×2; neighbours 9 Fe at 2.44–2.69 Å, 1 Mo at 2.67 Å, 2 Y at 2.99 Å
Fe ×2; neighbours 9 Fe at 2.45–2.68 Å, 1 Mo at 2.68 Å, 2 Y at 3.00 Å
Fe ×2; neighbours 8 Fe at 2.47–2.68 Å, 2 Mo at 2.71–2.75 Å, 2 Y at 2.99 Å
Fe ×2; neighbours 9 Fe at 2.44–2.70 Å, 1 Mo at 2.66 Å, 2 Y at 3.00 Å
Fe ×2; neighbours 9 Fe at 2.44–2.70 Å, 1 Mo at 2.65 Å, 2 Y at 2.99 Å
Fe ×4; neighbours 8 Fe at 2.38–2.61 Å, 2 Mo at 2.61 Å, 2 Y at 3.25–3.28 Å
Fe ×4; neighbours 9 Fe at 2.37–2.62 Å, 1 Mo at 2.63 Å, 2 Y at 3.20–3.25 Å
Fe ×4; neighbours 9 Fe at 2.37–2.62 Å, 1 Mo at 2.63 Å, 2 Y at 3.19–3.24 Å
Fe ×4; neighbours 8 Fe at 2.37–2.62 Å, 2 Mo at 2.62 Å, 2 Y at 3.23 Å
Fe ×4; neighbours 9 Fe at 2.36–2.62 Å, 1 Mo at 2.62 Å, 2 Y at 3.20–3.27 Å
Fe ×4; neighbours 9 Fe at 2.37–2.62 Å, 1 Mo at 2.63 Å, 2 Y at 3.20–3.27 Å
Fe ×2; neighbours 1 Mo at 2.35 Å, 12 Fe at 2.58–2.93 Å, 1 Y at 3.02 Å
Fe ×2; neighbours 1 Mo at 2.34 Å, 12 Fe at 2.58–2.93 Å, 1 Y at 3.01 Å
Fe ×2; neighbours 9 Fe at 2.44–2.67 Å, 4 Mo at 2.93–2.94 Å, 1 Y at 3.03 Å
Fe ×2; neighbours 11 Fe at 2.42–2.93 Å, 2 Mo at 2.90 Å, 1 Y at 3.02 Å
Fe ×2; neighbours 11 Fe at 2.42–2.93 Å, 2 Mo at 2.90 Å, 1 Y at 3.01 Å
Fe ×2; neighbours 9 Fe at 2.44–2.67 Å, 4 Mo at 2.92–2.94 Å, 1 Y at 3.03 Å
Fe ×2; neighbours 11 Fe at 2.42–2.92 Å, 2 Mo at 2.91 Å, 1 Y at 3.01 Å
Fe ×2; neighbours 11 Fe at 2.42–2.92 Å, 2 Mo at 2.91 Å, 1 Y at 3.02 Å
Mo ×2; neighbours 1 Mo at 2.42 Å, 12 Fe at 2.62–2.94 Å, 1 Y at 3.11 Å
Mo ×2; neighbours 13 Fe at 2.35–2.91 Å, 1 Y at 3.18 Å
Mo ×2; neighbours 13 Fe at 2.34–2.91 Å, 1 Y at 3.15 Å
Mo ×2; neighbours 1 Mo at 2.42 Å, 12 Fe at 2.61–2.94 Å, 1 Y at 3.08 Å
Volume 516.8 Å³ per formula unit, formation energy 0.021 eV/atom